# Crystal structures (computed, from a machine-learned potential, ±5 kJ/mol per atom)

### Li2PdCd
Space group Fm-3m (No. 225), 16 atoms in the conventional cell
Cell: a = 6.175 Å
Li ×8 at 0.7500 0.2500 0.7500; neighbours 4 Pd at 2.67 Å, 4 Cd at 2.67 Å, 6 Li at 3.09 Å
Cd ×4 at 0.5000 0.0000 0.5000; neighbours 8 Li at 2.67 Å, 6 Pd at 3.09 Å
Pd ×4 at 0.0000 0.0000 0.5000; neighbours 8 Li at 2.67 Å, 6 Cd at 3.09 Å
Volume 58.9 Å³ per formula unit, formation energy -129 kJ/mol

---

### LiPtCd2
Space group Fm-3m (No. 225), 16 atoms in the conventional cell
Cell: a = 6.440 Å
Li ×4 at 0.0000 0.5000 0.0000; neighbours 8 Cd at 2.79 Å, 6 Pt at 3.22 Å
Cd ×8 at 0.2500 0.7500 0.2500; neighbours 4 Pt at 2.79 Å, 4 Li at 2.79 Å, 6 Cd at 3.22 Å
Pt ×4 at 0.5000 0.5000 0.0000; neighbours 8 Cd at 2.79 Å, 6 Li at 3.22 Å
Volume 66.8 Å³ per formula unit, formation energy -166 kJ/mol

---

### Li2PtCd
Space group Fm-3m (No. 225), 16 atoms in the conventional cell
Cell: a = 6.106 Å
Li ×8 at 0.7500 0.7500 0.2500; neighbours 4 Cd at 2.64 Å, 4 Pt at 2.64 Å, 6 Li at 3.05 Å
Cd ×4 at 0.0000 0.5000 0.0000; neighbours 8 Li at 2.64 Å, 6 Pt at 3.05 Å
Pt ×4 at 0.5000 0.0000 0.5000; neighbours 8 Li at 2.64 Å, 6 Cd at 3.05 Å
Volume 56.9 Å³ per formula unit, formation energy -143 kJ/mol

---

### LiRhCd2
Space group Fm-3m (No. 225), 16 atoms in the conventional cell
Cell: a = 6.386 Å
Li ×4 at 0.5000 0.5000 0.5000; neighbours 8 Cd at 2.77 Å, 6 Rh at 3.19 Å
Cd ×8 at 0.7500 0.2500 0.2500; neighbours 4 Rh at 2.77 Å, 4 Li at 2.77 Å, 6 Cd at 3.19 Å
Rh ×4 at 0.5000 0.5000 0.0000; neighbours 8 Cd at 2.77 Å, 6 Li at 3.19 Å
Volume 65.1 Å³ per formula unit, formation energy -103 kJ/mol

---

### Li2RhCd
Space group Immm (No. 71), 8 atoms in the conventional cell
Cell: a = 3.230 Å, b = 4.396 Å, c = 8.502 Å
Li ×4 at 0.0000 0.5000 0.7354; neighbours 4 Rh at 2.57–3.15 Å, 4 Li at 2.74 Å, 4 Cd at 2.77–2.97 Å
Cd ×2 at 0.0000 0.0000 0.5000; neighbours 4 Rh at 2.73 Å, 8 Li at 2.77–2.97 Å, 2 Cd at 3.23 Å
Rh ×2 at 0.5000 0.5000 0.5000; neighbours 8 Li at 2.57–3.15 Å, 4 Cd at 2.73 Å, 2 Rh at 3.23 Å
Volume 60.4 Å³ per formula unit, formation energy -66 kJ/mol

---

### Li2CdSnS4
Space group Pmn2_1 (No. 31), 16 atoms in the conventional cell
Cell: a = 7.920 Å, b = 6.921 Å, c = 6.467 Å
Li ×4 at 0.7521 0.8321 0.1947; neighbours 4 S at 2.39–2.42 Å
Cd ×2 at 0.5000 0.3426 0.1949; neighbours 4 S at 2.52–2.54 Å
Sn ×2 at 0.5000 0.6703 0.6924; neighbours 4 S at 2.38 Å
S ×2 at 0.5000 0.6864 0.3237; neighbours 2 Li at 2.39 Å, 1 Sn at 2.39 Å, 1 Cd at 2.52 Å
S ×2 at 0.5000 0.3418 0.8024; neighbours 1 Sn at 2.38 Å, 2 Li at 2.41 Å, 1 Cd at 2.54 Å
S ×4 at 0.7411 0.8385 0.8214; neighbours 1 Sn at 2.39 Å, 2 Li at 2.42 Å, 1 Cd at 2.54 Å
Volume 177.2 Å³ per formula unit, formation energy -798 kJ/mol

---

### Li2CdSb
Space group Fm-3m (No. 225), 16 atoms in the conventional cell
Cell: a = 6.701 Å
Li ×8 at 0.2500 0.2500 0.7500; neighbours 4 Sb at 2.90 Å, 4 Cd at 2.90 Å
Cd ×4 at 0.0000 0.5000 0.5000; neighbours 8 Li at 2.90 Å, 6 Sb at 3.35 Å
Sb ×4 at 0.0000 0.0000 0.5000; neighbours 8 Li at 2.90 Å, 6 Cd at 3.35 Å
Volume 75.2 Å³ per formula unit, formation energy -164 kJ/mol

---

### LiCdSb
Space group F-43m (No. 216), 12 atoms in the conventional cell
Cell: a = 6.342 Å
Li ×4 at 0.5000 0.5000 0.0000; neighbours 4 Sb at 2.75 Å, 4 Cd at 2.75 Å
Cd ×4 at 0.7500 0.2500 0.2500; neighbours 4 Li at 2.75 Å, 6 Sb at 3.17 Å
Sb ×4 at 0.7500 0.2500 0.7500; neighbours 4 Li at 2.75 Å, 6 Cd at 3.17 Å
Volume 63.8 Å³ per formula unit, formation energy -70 kJ/mol